Relaxed crystal structures (calculated, ±0.05 eV per atom)

Mg6CeCd
Space group Pm (No. 6), 8 atoms in the conventional cell
Cell: a = 6.381 Å, b = 4.958 Å, c = 6.527 Å, β = 108.49 °
Ce ×1 at 0.8668 0.5000 0.6005
Mg ×1 at 0.8213 0.5000 0.0934
Mg ×1 at 0.3375 0.5000 0.1935
Mg ×1 at 0.3881 0.5000 0.7095
Mg ×1 at 0.6591 0.0000 0.8131
Mg ×1 at 0.1763 0.0000 0.9018
Mg ×1 at 0.1369 0.0000 0.3954
Cd ×1 at 0.6139 0.0000 0.2929
Volume 195.8 Å³ per formula unit, formation energy -0.44 eV per formula unit

Mg14NbW
Space group Amm2 (No. 38), 32 atoms in the conventional cell
Cell: a = 10.040 Å, b = 6.046 Å, c = 11.007 Å
Mg ×2 at 0.0000 0.5000 0.6664
Mg ×2 at 0.0000 0.0000 0.6677
Mg ×4 at 0.5000 0.7516 0.4213
Mg ×4 at 0.0000 0.7490 0.4181
Mg ×8 at 0.2643 0.7517 0.5848
Mg ×4 at 0.2540 0.0000 0.3251
Mg ×4 at 0.2621 0.5000 0.3233
Nb ×2 at 0.5000 0.5000 0.6736
W ×2 at 0.5000 0.0000 0.6723
Volume 334.1 Å³ per formula unit, formation energy 3.08 eV per formula unit

SrCrGe2
Space group Pbam (No. 55), 48 atoms in the conventional cell
Cell: a = 10.538 Å, b = 11.128 Å, c = 8.563 Å
Sr ×4 at 0.8225 0.8122 0.0000
Sr ×8 at 0.8321 0.5376 0.2633
Cr ×4 at 0.5000 0.5000 0.2501
Cr ×8 at 0.5781 0.7320 0.2410
Ge ×4 at 0.5226 0.8271 0.5000
Ge ×4 at 0.6091 0.5891 0.0000
Ge ×4 at 0.5967 0.5946 0.5000
Ge ×4 at 0.5350 0.8777 0.0000
Ge ×8 at 0.8420 0.8184 0.3523
Volume 83.7 Å³ per formula unit, formation energy -0.80 eV per formula unit

Na6Nb8P5O35
Space group C2 (No. 5), 108 atoms in the conventional cell
Cell: a = 15.403 Å, b = 8.857 Å, c = 11.233 Å, β = 117.29 °
Na ×2 at 0.5000 0.0913 0.0000
Na ×4 at 0.7105 0.7108 0.0013
Na ×4 at 0.1079 0.6053 0.5007
Na ×2 at 0.0000 0.2847 0.5000
Nb ×4 at 0.7646 0.9974 0.2901
Nb ×4 at 0.0497 0.8730 0.8073
Nb ×4 at 0.9399 0.2393 0.8095
Nb ×4 at 0.3131 0.3847 0.8127
P ×4 at 0.0952 0.4994 0.7878
P ×2 at 0.0000 0.9376 0.5000
P ×4 at 0.2198 0.2811 0.5005
O ×4 at 0.8881 0.2713 0.6062
O ×4 at 0.1829 0.8877 0.8015
O ×4 at 0.9108 0.0407 0.4310
O ×4 at 0.7462 0.1837 0.1961
O ×4 at 0.9269 0.6436 0.1535
O ×4 at 0.9781 0.0766 0.2107
O ×4 at 0.6161 0.3840 0.0001
O ×4 at 0.0459 0.4983 0.6381
O ×4 at 0.7771 0.3953 0.3947
O ×4 at 0.2601 0.1298 0.5693
O ×4 at 0.7810 0.8292 0.4309
O ×4 at 0.9357 0.3659 0.1518
O ×4 at 0.9931 0.8328 0.6040
O ×4 at 0.7927 0.4916 0.1506
O ×4 at 0.3457 0.6030 0.7912
O ×4 at 0.9228 0.8236 0.7959
O ×4 at 0.3666 0.9273 0.8029
O ×2 at 0.5000 0.7298 0.0000
Volume 680.9 Å³ per formula unit, formation energy -146.87 eV per formula unit

Na2Zn4Ti4SiS11O48
Space group P1 (No. 1), 210 atoms in the conventional cell
Cell: a = 8.441 Å, b = 14.591 Å, c = 21.872 Å, α = 89.96 °, β = 89.84 °, γ = 89.99 °
Na: neighbours 6 to 8 O at 2.26–2.89 Å
Ti: neighbours 6 O at 1.71–2.12 Å
Zn: neighbours 6 O at 1.91–2.22 Å
Si: neighbours 4 O at 1.55–1.71 Å
S: neighbours 4 O at 1.43–1.54 Å
O: neighbours 0 to 1 S at 1.43–1.54 Å, 0 to 1 Zn at 1.91–2.22 Å, 0 to 1 Ti at 1.71–2.12 Å, 0 to 1 Si at 1.55–1.71 Å, 0 to 1 Na at 2.26–2.89 Å
Volume 897.9 Å³ per formula unit, formation energy -139.02 eV per formula unit

MoW3Te2Se2S4
Space group P3m1 (No. 156), 12 atoms in the conventional cell
Cell: a = 3.267 Å, c = 35.777 Å
Te ×1 at 0.0000 0.0000 0.4156
Te ×1 at 0.0000 0.0000 0.5223
Mo ×1 at 0.6667 0.3333 0.1018
W ×1 at 0.6667 0.3333 0.4690
W ×1 at 0.0000 0.0000 0.2766
W ×1 at 0.0000 0.0000 0.6555
Se ×1 at 0.6667 0.3333 0.3235
Se ×1 at 0.6667 0.3333 0.2298
S ×1 at 0.6667 0.3333 0.6983
S ×1 at 0.0000 0.0000 0.0592
S ×1 at 0.0000 0.0000 0.1445
S ×1 at 0.6667 0.3333 0.6126
Volume 330.8 Å³ per formula unit, formation energy -6.96 eV per formula unit

KNdS2O8
Space group P-1 (No. 2), 24 atoms in the conventional cell
Cell: a = 5.390 Å, b = 6.902 Å, c = 8.311 Å, α = 86.28 °, β = 88.66 °, γ = 88.27 °
K ×2 at 0.2472 0.8476 0.1843
Nd ×2 at 0.3191 0.6817 0.7012
S ×2 at 0.2224 0.1961 0.5455
S ×2 at 0.2407 0.3264 0.0681
O ×2 at 0.2778 0.4637 0.1942
O ×2 at 0.2233 0.4230 0.9071
O ×2 at 0.2135 0.0485 0.6798
O ×2 at 0.4624 0.1934 0.0745
O ×2 at 0.0153 0.2153 0.1062
O ×2 at 0.3852 0.3569 0.5823
O ×2 at 0.0311 0.7247 0.4846
O ×2 at 0.3311 0.1158 0.3996
Volume 154.2 Å³ per formula unit, formation energy -28.43 eV per formula unit

Li2MnTiO4
Space group Imma (No. 74), 32 atoms in the conventional cell
Cell: a = 5.922 Å, b = 5.985 Å, c = 8.539 Å
Li ×4 at 0.5000 0.5000 0.5000
Li ×4 at 0.2500 0.7500 0.2500
Ti ×4 at 0.7500 0.2500 0.2500
Mn ×4 at 0.0000 0.5000 0.5000
O ×8 at 0.7489 0.7500 0.5239
O ×8 at 0.5000 0.4766 0.2526
Volume 75.7 Å³ per formula unit, formation energy -20.86 eV per formula unit